Crystal structure (computed, ±5 kJ/mol per atom)

CuH10N2Se2O10
Space group P1 (No. 1), 25 atoms in the conventional cell
Cell: a = 5.128 Å, b = 7.338 Å, c = 7.558 Å, α = 99.32 °, β = 94.57 °, γ = 106.90 °
Cu ×1 at 0.4987 0.9960 0.5099
H ×1 at 0.1107 0.4287 0.1844
H ×1 at 0.9002 0.5841 0.8197
H ×1 at 0.1804 0.2288 0.0920
H ×1 at 0.8199 0.7849 0.8993
H ×1 at 0.4386 0.4242 0.1938
H ×1 at 0.5685 0.5831 0.8039
H ×1 at 0.2228 0.2990 0.3195
H ×1 at 0.7841 0.7044 0.6768
H ×1 at 0.7207 0.0250 0.2429
H ×1 at 0.3112 0.9583 0.7636
Se ×1 at 0.0627 0.2393 0.7154
Se ×1 at 0.9282 0.7587 0.2870
N ×1 at 0.2382 0.3454 0.1985
N ×1 at 0.7684 0.6630 0.8000
O ×1 at 0.1012 0.0941 0.8502
O ×1 at 0.8859 0.9133 0.1604
O ×1 at 0.1900 0.4648 0.8177
O ×1 at 0.8100 0.5377 0.1724
O ×1 at 0.1808 0.1918 0.5250
O ×1 at 0.7896 0.7912 0.4698
O ×1 at 0.7241 0.2137 0.6675
O ×1 at 0.2665 0.7919 0.3325
O ×1 at 0.6014 0.1040 0.3078
O ×1 at 0.3973 0.8745 0.6900
Volume 266.1 Å³ per formula unit, formation energy -1544 kJ/mol

---

Crystal structures (±1.2 kcal/mol per atom)

### CuH20N2Se2O14
Space group P2_1/c (No. 14), 78 atoms in the conventional cell
Cell: a = 6.438 Å, b = 12.369 Å, c = 9.208 Å, β = 105.66 °
Cu ×2 at 0.0000 0.5000 0.5000; neighbours 6 O at 1.97–2.29 Å
H ×4 at 0.3140 0.5529 0.3979; neighbours 1 O at 0.98 Å
H ×4 at 0.3116 0.6381 0.5210; neighbours 1 O at 0.98 Å
H ×4 at 0.9955 0.6823 0.6302; neighbours 1 O at 0.98 Å
H ×4 at 0.0601 0.5920 0.7555; neighbours 1 O at 0.99 Å
H ×4 at 0.6764 0.5904 0.2764; neighbours 1 O at 0.97 Å
H ×4 at 0.8832 0.6257 0.2319; neighbours 1 O at 0.97 Å
H ×4 at 0.6216 0.5825 0.8256; neighbours 1 N at 1.03 Å
H ×4 at 0.6079 0.7086 0.7548; neighbours 1 N at 1.02 Å
H ×4 at 0.7988 0.6763 0.9140; neighbours 1 N at 1.02 Å
H ×4 at 0.5452 0.6874 0.9175; neighbours 1 N at 1.03 Å
Se ×4 at 0.2563 0.6321 0.0767; neighbours 4 O at 1.63–1.65 Å
N ×4 at 0.6430 0.6636 0.8515; neighbours 4 H at 1.02 Å
O ×4 at 0.0292 0.6820 0.0962; neighbours 1 Se at 1.64 Å
O ×4 at 0.3781 0.5599 0.2248; neighbours 1 Se at 1.64 Å
O ×4 at 0.4168 0.7335 0.0639; neighbours 1 Se at 1.65 Å
O ×4 at 0.2154 0.5571 0.9266; neighbours 1 Se at 1.63 Å
O ×4 at 0.2805 0.5620 0.4947; neighbours 2 H at 0.98 Å, 1 Cu at 1.97 Å
O ×4 at 0.9666 0.6074 0.6538; neighbours 2 H at 0.98 Å, 1 Cu at 2.00 Å
O ×4 at 0.8221 0.6177 0.3169; neighbours 2 H at 0.97 Å, 1 Cu at 2.29 Å
Volume 353.0 Å³ per formula unit, formation energy -831 kcal/mol

### CuSnH12N2O6
Space group P-1 (No. 2), 22 atoms in the conventional cell
Cell: a = 4.834 Å, b = 5.537 Å, c = 6.577 Å, α = 106.96 °, β = 92.15 °, γ = 93.48 °
Cu ×1 at 0.0000 0.0000 0.5000; neighbours 2 O at 1.99 Å, 2 N at 1.99 Å
Sn ×1 at 0.0000 0.0000 0.0000; neighbours 6 O at 2.03–2.08 Å
H ×2 at 0.3933 0.9743 0.7508; neighbours 1 O at 0.98 Å
H ×2 at 0.7714 0.3449 0.8728; neighbours 1 O at 0.98 Å
H ×2 at 0.5767 0.7071 0.9561; neighbours 1 O at 0.97 Å
H ×2 at 0.1852 0.4749 0.6438; neighbours 1 N at 1.02 Å
H ×2 at 0.4416 0.2932 0.6224; neighbours 1 N at 1.02 Å
H ×2 at 0.2908 0.3365 0.4076; neighbours 1 N at 1.02 Å
N ×2 at 0.7444 0.6896 0.4473; neighbours 3 H at 1.02 Å, 1 Cu at 1.99 Å
O ×2 at 0.2069 0.8886 0.7195; neighbours 1 H at 0.98 Å, 1 Cu at 1.99 Å, 1 Sn at 2.08 Å
O ×2 at 0.2767 0.8367 0.1537; neighbours 1 H at 0.98 Å, 1 Sn at 2.05 Å
O ×2 at 0.7534 0.6726 0.8917; neighbours 1 H at 0.97 Å, 1 Sn at 2.03 Å
Volume 167.8 Å³ per formula unit, formation energy -472 kcal/mol

### Na5CuH2O4
Space group Pnma (No. 62), 48 atoms in the conventional cell
Cell: a = 6.020 Å, b = 8.748 Å, c = 11.887 Å
Na ×4 at 0.5557 0.7500 0.5425; neighbours 4 O at 2.23–2.40 Å
Na ×4 at 0.5739 0.2500 0.7045; neighbours 4 O at 2.28–2.65 Å
Na ×4 at 0.5812 0.2500 0.2284; neighbours 6 O at 2.36–2.56 Å
Na ×8 at 0.7502 0.5057 0.8591; neighbours 4 O at 2.25–2.38 Å
Cu ×4 at 0.5014 0.7500 0.0249; neighbours 2 O at 1.79–1.82 Å
H ×8 at 0.7420 0.5046 0.6212; neighbours 1 O at 0.96 Å
O ×8 at 0.6354 0.5472 0.6728; neighbours 1 H at 0.96 Å, 6 Na at 2.35–2.65 Å
O ×4 at 0.6969 0.7500 0.9118; neighbours 1 Cu at 1.79 Å, 5 Na at 2.23–2.56 Å
O ×4 at 0.7320 0.2500 0.8784; neighbours 1 Cu at 1.82 Å, 5 Na at 2.25–2.33 Å
Volume 156.5 Å³ per formula unit, formation energy -393 kcal/mol